# Crystal structures (calculated, machine-learned potential, ±0.05 eV per atom)

Yb4Zr3O12
Space group P-1 (No. 2), 19 atoms in the conventional cell
Cell: a = 6.260 Å, b = 6.292 Å, c = 6.420 Å, α = 99.74 °, β = 98.78 °, γ = 99.54 °
Yb ×2 at 0.3895 0.6990 0.8652
Yb ×2 at 0.6951 0.8647 0.3908
Zr ×1 at 0.0000 0.0000 0.0000
Zr ×2 at 0.8512 0.3955 0.6753
O ×2 at 0.5874 0.1864 0.4332
O ×2 at 0.1730 0.4288 0.5740
O ×2 at 0.4154 0.5817 0.1786
O ×2 at 0.0313 0.6769 0.8924
O ×2 at 0.6844 0.9309 0.0589
O ×2 at 0.9209 0.0810 0.6901
Volume 241.5 Å³ per formula unit, formation energy −71.70 eV per formula unit

---

Sr2SnSe5
Space group P2_12_12 (No. 18), 64 atoms in the conventional cell
Cell: a = 12.012 Å, b = 16.501 Å, c = 8.584 Å
Sr ×4 at 0.2544 0.4297 0.7428
Sr ×4 at 0.6149 0.8213 0.7548
Sr ×4 at 0.3819 0.1799 0.2586
Sr ×4 at 0.7481 0.5712 0.2406
Sn ×4 at 0.0922 0.1733 0.5145
Sn ×4 at 0.0534 0.1039 0.9939
Se ×4 at 0.8713 0.7635 0.7811
Se ×4 at 0.9389 0.6074 0.4905
Se ×4 at 0.7411 0.9274 0.0128
Se ×4 at 0.3705 0.3184 0.9952
Se ×4 at 0.2466 0.0695 0.5121
Se ×4 at 0.6325 0.2509 0.7332
Se ×2 at 0.0000 0.5000 0.1510
Se ×4 at 0.0578 0.3904 0.9877
Se ×2 at 0.0000 0.5000 0.6600
Se ×4 at 0.6191 0.6743 0.4953
Se ×2 at 0.5000 0.5000 0.7790
Se ×2 at 0.5000 0.5000 0.2262
Volume 212.7 Å³ per formula unit, formation energy −11.12 eV per formula unit

---

YNi3
Space group R-3m (No. 166), 36 atoms in the conventional cell
Cell: a = 4.952 Å, c = 24.294 Å
Y ×6 at 0.3333 0.6667 0.5277
Y ×3 at 0.3333 0.6667 0.6667
Ni ×18 at 0.8330 0.6660 0.5848
Ni ×3 at 0.0000 0.0000 0.5000
Ni ×6 at 0.6667 0.3333 0.6664
Volume 57.3 Å³ per formula unit, formation energy −1.60 eV per formula unit

---

LiLaHg2
Space group Fm-3m (No. 225), 16 atoms in the conventional cell
Cell: a = 7.280 Å
Li ×4 at 0.5000 0.5000 0.5000
La ×4 at 0.0000 0.0000 0.0000
Hg ×8 at 0.7500 0.7500 0.7500
Volume 96.5 Å³ per formula unit, formation energy −2.17 eV per formula unit